Relaxed crystal structure (computed, ±5 kJ/mol per atom)

### WAs2
Space group C2/m (No. 12), 12 atoms in the conventional cell
Cell: a = 9.051 Å, b = 3.311 Å, c = 7.699 Å, β = 119.56 °
As ×4 at 0.4033 0.0000 0.6089; neighbours 5 W at 2.60–2.74 Å
As ×4 at 0.3568 0.5000 0.9697; neighbours 3 As at 2.40–2.75 Å, 3 W at 2.58 Å
W ×4 at 0.1535 0.0000 0.7019; neighbours 8 As at 2.58–2.74 Å, 3 W at 2.98–3.31 Å
Volume 50.2 Å³ per formula unit, formation energy -37 kJ/mol